## Polymorphs of Li2SrNb2O7 (calculated, from a machine-learned potential, ±7 meV/atom)

a) Fmm2, 139.4 Å³ per formula unit, relative energy 5 meV/atom; a = 5.596 Å, b = 17.798 Å, c = 5.601 Å
   Sr (0.000, 0.500, 0.512): 12 O at 2.68–2.92 Å
   Li (0.250, 0.250, 0.247): 4 O at 2.04–2.06 Å
   Nb (0.000, 0.384, 0.016): 6 O at 1.86–2.08 Å
   O (0.249, 0.106, 0.246): 2 Nb at 1.91–2.07 Å, 2 Sr at 2.69–2.78 Å
   O (0.500, 0.220, 0.994): 1 Nb at 1.86 Å, 4 Li at 2.04–2.06 Å
   O (0.500, 0.000, 0.990): 2 Nb at 2.08 Å, 4 Sr at 2.68–2.92 Å

b) Cmc2_1, 139.3 Å³ per formula unit, relative energy 0 meV/atom; a = 17.806 Å, b = 5.597 Å, c = 5.590 Å
   Sr (0.500, 0.244, 0.265): 12 O at 2.52–3.09 Å
   Li (0.739, 0.993, 0.997): 5 O at 2.00–2.18 Å
   Nb (0.884, 0.754, 0.767): 6 O at 1.85–2.09 Å
   O (0.883, 0.493, 0.988): 2 Nb at 1.91–2.08 Å, 1 Li at 2.17 Å, 2 Sr at 2.76–2.95 Å
   O (0.595, 0.506, 0.503): 2 Nb at 1.92–2.07 Å, 2 Sr at 2.60–2.64 Å
   O (0.719, 0.717, 0.243): 1 Nb at 1.85 Å, 4 Li at 2.00–2.18 Å
   O (0.500, 0.204, 0.739): 2 Nb at 2.09 Å, 4 Sr at 2.52–3.09 Å

* * *

## Polymorphs of LiSrNb2O6F (±7 kJ/mol)

1) I-4m2, 146.1 Å³ per formula unit, energy above the lowest 0.0 kJ/mol
   Sr: 8 O at 2.66–2.69 Å, 4 F at 2.70 Å
   Li: 4 O at 2.10 Å
   Nb: 5 O at 1.76–1.98 Å, 1 F at 2.38 Å
   O: 1 to 2 Nb at 1.76–1.98 Å, 0 to 2 Li at 2.10 Å, 0 to 2 Sr at 2.66–2.69 Å
   F: 2 Nb at 2.38 Å, 4 Sr at 2.70 Å
2) Pc, 151.9 Å³ per formula unit, energy above the lowest 105.6 kJ/mol
   Sr: 10 O at 2.48–3.13 Å, 1 F at 2.80 Å
   Li: 4 O at 1.97–2.00 Å
   Nb: 4 to 6 O at 1.76–2.51 Å, 0 to 2 F at 2.07–2.19 Å
   O: 1 to 2 Nb at 1.76–2.51 Å, 0 to 4 Sr at 2.48–3.13 Å, 0 to 2 Li at 1.97–2.00 Å
   F: 2 Nb at 2.07–2.19 Å, 1 Sr at 2.80 Å

* * *

## Polymorphs of SrMg14Nb (±7 meV/atom)

1) Amm2, 378.9 Å³ per formula unit, relative energy 16 meV/atom
   Sr: 10 Mg at 3.20–3.31 Å, 2 Nb at 3.28 Å
   Mg: 8 to 12 Mg at 3.06–3.40 Å, 0 to 2 Nb at 3.00–3.51 Å, 0 to 2 Sr at 3.20–3.31 Å
   Nb: 10 Mg at 3.00–3.51 Å, 2 Sr at 3.28 Å

2) P-6m2, 378.5 Å³ per formula unit, relative energy 0 meV/atom
   Sr: 12 Mg at 3.26–3.34 Å
   Mg: 10 to 12 Mg at 3.05–3.41 Å, 0 to 2 Sr at 3.26–3.34 Å, 0 to 2 Nb at 3.02–3.26 Å
   Nb: 12 Mg at 3.02–3.26 Å

* * *

## Polymorphs of Sr4Nb3PO14 (±3 kcal/mol)

1) P1, 292.5 Å³ per formula unit, energy above the lowest 12.5 kcal/mol
   Sr: 8 to 12 O at 2.47–3.37 Å
   Nb: 6 O at 1.78–2.42 Å
   P: 4 O at 1.51–1.56 Å
   O: 0 to 1 P at 1.51–1.56 Å, 2 to 4 Sr at 2.47–3.37 Å, 0 to 2 Nb at 1.78–2.42 Å
2) P1, 295.1 Å³ per formula unit, energy above the lowest 0.0 kcal/mol
   Sr: 7 to 12 O at 2.44–3.21 Å
   Nb: 6 O at 1.79–2.26 Å
   P: 4 O at 1.51–1.60 Å
   O: 0 to 2 Nb at 1.79–2.26 Å, 2 to 4 Sr at 2.44–3.21 Å, 0 to 1 P at 1.51–1.60 Å

* * *

## Polymorphs of Sr3CoNbO7 (±7 meV/atom)

a) I4_1cd, 159.2 Å³ per formula unit, relative energy 0 meV/atom; a = 5.450 Å, c = 42.881 Å
   Sr: 9 to 10 O at 2.33–3.15 Å
   Nb: 6 O at 1.88–2.05 Å
   Co: 6 O at 1.86–2.38 Å
   O: 0 to 2 Nb at 1.88–2.05 Å, 0 to 2 Co at 1.86–2.38 Å, 3 to 5 Sr at 2.33–3.15 Å

b) I4mm, 160.3 Å³ per formula unit, relative energy 14 meV/atom; a = 3.906 Å, c = 21.016 Å
   Sr: 9 to 12 O at 2.33–3.17 Å
   Nb: 6 O at 1.88–2.05 Å
   Co: 6 O at 1.96–2.34 Å
   O: 0 to 2 Co at 1.96–2.34 Å, 4 to 5 Sr at 2.33–3.17 Å, 0 to 2 Nb at 1.88–2.05 Å

c) Pc, 159.2 Å³ per formula unit, relative energy 0 meV/atom; a = 11.058 Å, b = 5.451 Å, c = 5.450 Å, β = 104.3 °
   Sr: 9 to 10 O at 2.33–3.17 Å
   Nb: 6 O at 1.88–2.05 Å
   Co: 6 O at 1.85–2.38 Å
   O: 0 to 2 Nb at 1.88–2.05 Å, 0 to 2 Co at 1.85–2.38 Å, 3 to 5 Sr at 2.33–3.17 Å

* * *

## Crystal structure (±3 kJ/mol per atom)

### SrNbO3
Space group P4/mbm (No. 127), 10 atoms in the conventional cell
Cell: a = 5.656 Å, c = 4.039 Å
Sr ×2 at 0.0000 0.5000 0.0000; neighbours 12 O at 2.68–3.02 Å
Nb ×2 at 0.5000 0.5000 0.5000; neighbours 6 O at 2.01 Å
O ×4 at 0.2804 0.7804 0.5000; neighbours 2 Nb at 2.01 Å, 4 Sr at 2.68–3.02 Å
O ×2 at 0.5000 0.5000 0.0000; neighbours 2 Nb at 2.02 Å, 4 Sr at 2.83 Å
Volume 64.6 Å³ per formula unit, formation energy -1497 kJ/mol
Same arrangement of atoms: SrHfO3, CsTmBr3

* * *

## Polymorphs of SrNbO3 (±0.8 kcal/mol)

a) Pnma, 64.5 Å³ per formula unit, energy above the lowest 0.0 kcal/mol
   Sr: 12 O at 2.62–3.11 Å
   Nb: 6 O at 2.02 Å
   O: 2 Nb at 2.02 Å, 4 Sr at 2.63–3.11 Å
   O: 2 Nb at 2.02 Å, 4 Sr at 2.62–3.06 Å

b) P4/mbm, 64.6 Å³ per formula unit, energy above the lowest 0.2 kcal/mol
   Sr: 12 O at 2.68–3.02 Å
   Nb: 6 O at 2.01 Å
   O: 2 Nb at 2.01 Å, 4 Sr at 2.68–3.02 Å
   O: 2 Nb at 2.02 Å, 4 Sr at 2.83 Å

c) Pm-3m, 64.9 Å³ per formula unit, energy above the lowest 0.5 kcal/mol
   Sr: 12 O at 2.84 Å
   Nb: 6 O at 2.01 Å
   O: 2 Nb at 2.01 Å, 4 Sr at 2.84 Å

* * *

## Polymorphs of Sr5Nb4O15 (±16 kJ/mol)

A) P-3c1, 314.2 Å³ per formula unit, energy above the lowest 0.0 kJ/mol; a = 5.641 Å, c = 22.806 Å
   Sr (0.333, 0.667, 0.142): 12 O at 2.58–3.09 Å
   Sr (0.333, 0.667, 0.470): 12 O at 2.53–3.27 Å
   Sr (0.000, 0.000, 0.250): 12 O at 2.58–3.06 Å
   Nb (0.333, 0.667, 0.303): 6 O at 1.93–2.04 Å
   Nb (0.000, 0.000, 0.090): 6 O at 1.85–2.19 Å
   O (0.105, 0.771, 0.555): 1 Nb at 1.85 Å, 4 Sr at 2.53–3.22 Å
   O (0.120, 0.788, 0.346): 2 Nb at 1.93–2.19 Å, 4 Sr at 2.58–3.27 Å
   O (0.000, 0.543, 0.750): 2 Nb at 2.04 Å, 4 Sr at 2.58–3.06 Å
B) P-3m1, 314.4 Å³ per formula unit, energy above the lowest 32.5 kJ/mol; a = 5.634 Å, c = 11.436 Å
   Sr (0.333, 0.667, 0.217): 12 O at 2.56–2.97 Å
   Sr (0.333, 0.667, 0.564): 12 O at 2.54–3.22 Å
   Sr (0.000, 0.000, 0.000): 12 O at 2.74–2.82 Å
   Nb (0.000, 0.000, 0.678): 6 O at 1.84–2.18 Å
   Nb (0.333, 0.667, 0.894): 6 O at 1.92–2.03 Å
   O (0.661, 0.831, 0.392): 1 Nb at 1.84 Å, 4 Sr at 2.54–2.86 Å
   O (0.669, 0.835, 0.806): 2 Nb at 1.92–2.18 Å, 4 Sr at 2.74–3.22 Å
   O (0.000, 0.500, 0.000): 2 Nb at 2.03 Å, 4 Sr at 2.82–2.97 Å